Crystal structures (computed, ±0.03 eV/atom)

### Na2CrF4
Space group P2_1/c (No. 14), 14 atoms in the conventional cell
Cell: a = 3.323 Å, b = 9.403 Å, c = 5.599 Å, β = 92.45 °
Na ×4 at 0.4907 0.1820 0.5741
Cr ×2 at 0.0000 0.0000 0.0000
F ×4 at 0.9963 0.3051 0.3648
F ×4 at 0.4432 0.0477 0.2392
Volume 87.4 Å³ per formula unit, formation energy -2.881 eV/atom

---

### NaCrF6
Space group Pnma (No. 62), 32 atoms in the conventional cell
Cell: a = 9.346 Å, b = 5.770 Å, c = 7.577 Å
Na ×4 at 0.0025 0.7500 0.6603
Cr ×4 at 0.2726 0.2500 0.6149
F ×8 at 0.8565 0.5339 0.4526
F ×4 at 0.6969 0.2500 0.6817
F ×8 at 0.6037 0.9671 0.3281
F ×4 at 0.3339 0.2500 0.3976
Volume 102.2 Å³ per formula unit, formation energy -2.383 eV/atom

---

### Na3Cr2P2O8F3
Space group Cm (No. 8), 108 atoms in the conventional cell
Cell: a = 8.905 Å, b = 31.551 Å, c = 6.297 Å, β = 134.99 °
Na ×2 at 0.4907 0.5000 0.9027
Na ×2 at 0.5142 0.5000 0.4092
Na ×2 at 0.0266 0.5000 0.6524
Na ×4 at 0.0307 0.3334 0.9949
Na ×4 at 0.7751 0.3332 0.2303
Na ×4 at 0.5449 0.3331 0.5389
Cr ×4 at 0.8122 0.5608 0.9863
Cr ×4 at 0.3106 0.3940 0.9778
Cr ×4 at 0.8041 0.2273 0.9717
P ×4 at 0.8065 0.5832 0.4836
P ×4 at 0.3087 0.4164 0.4858
P ×4 at 0.8058 0.2500 0.4831
O ×4 at 0.9996 0.6122 0.6490
O ×4 at 0.7763 0.5542 0.2605
O ×4 at 0.8314 0.5528 0.6961
O ×4 at 0.6191 0.6137 0.3241
O ×4 at 0.4994 0.4463 0.6463
O ×4 at 0.2831 0.3880 0.2639
O ×4 at 0.3482 0.3868 0.7128
O ×4 at 0.1153 0.4445 0.3271
O ×4 at 0.9941 0.2805 0.6430
O ×4 at 0.7799 0.2216 0.2612
O ×4 at 0.8377 0.2205 0.7027
O ×4 at 0.6131 0.2794 0.3166
F ×2 at 0.7997 0.5000 0.9808
F ×4 at 0.8059 0.6215 0.9680
F ×4 at 0.3063 0.3332 0.9955
F ×4 at 0.3199 0.4547 0.9835
F ×4 at 0.7990 0.2881 0.9583
Volume 208.6 Å³ per formula unit, formation energy -2.691 eV/atom

---

### RbNa2CrF6
Space group Fm-3m (No. 225), 40 atoms in the conventional cell
Cell: a = 8.863 Å
Rb ×4 at 0.0000 0.0000 0.0000
Na ×8 at 0.7500 0.2500 0.7500
Cr ×4 at 0.0000 0.0000 0.5000
F ×24 at 0.7136 0.0000 0.0000
Volume 174.0 Å³ per formula unit, formation energy -2.821 eV/atom
Same arrangement of atoms: KNa2ScF6

---

### Rb2NaCrF6
Space group Fm-3m (No. 225), 40 atoms in the conventional cell
Cell: a = 8.351 Å
Rb ×8 at 0.7500 0.2500 0.7500
Na ×4 at 0.5000 0.5000 0.0000
Cr ×4 at 0.0000 0.0000 0.5000
F ×24 at 0.0000 0.2714 0.0000
Volume 145.6 Å³ per formula unit, formation energy -3.135 eV/atom
Same arrangement of atoms: Rb2AgNdF6, TbEu2TaO6, Ba2TbSbO6, Ca2ZrNbO6

---

### CrNbF6
Space group I4/mmm (No. 139), 16 atoms in the conventional cell
Cell: a = 5.650 Å, c = 8.499 Å
Nb ×2 at 0.5000 0.5000 0.5000
Cr ×2 at 0.0000 0.0000 0.5000
F ×4 at 0.5000 0.5000 0.2761
F ×8 at 0.2516 0.2516 0.0000
Volume 135.7 Å³ per formula unit, formation energy -2.942 eV/atom
Same arrangement of atoms: NaMoF6

---

Crystal structures (±0.7 kcal/mol per atom)

Li2CrPO4F
Space group P2_1/c (No. 14), 72 atoms in the conventional cell
Cell: a = 12.949 Å, b = 4.997 Å, c = 13.238 Å, β = 120.13 °
Li ×4 at 0.1647 0.7631 0.8332; neighbours 1 F at 1.94 Å, 4 O at 2.04–2.37 Å
Li ×4 at 0.9190 0.7590 0.5912; neighbours 1 F at 1.99 Å, 4 O at 2.08–2.26 Å
Li ×4 at 0.6684 0.7303 0.3435; neighbours 3 O at 1.98–2.09 Å, 1 F at 2.13 Å
Li ×4 at 0.6055 0.2442 0.1799; neighbours 1 F at 1.86 Å, 3 O at 1.94–2.17 Å
Cr ×4 at 0.0745 0.2941 0.6755; neighbours 2 F at 1.95–2.41 Å, 4 O at 1.99–2.42 Å
Cr ×4 at 0.5626 0.2130 0.3919; neighbours 2 F at 1.98–2.32 Å, 3 O at 2.03–2.07 Å
P ×4 at 0.3276 0.2521 0.9153; neighbours 4 O at 1.53 Å
P ×4 at 0.8309 0.2295 0.4264; neighbours 4 O at 1.53–1.54 Å
O ×4 at 0.3275 0.9464 0.9042; neighbours 1 P at 1.53 Å, 2 Li at 1.97–2.04 Å
O ×4 at 0.1078 0.6580 0.6374; neighbours 1 P at 1.53 Å, 1 Cr at 1.99 Å, 2 Li at 2.26–2.37 Å
O ×4 at 0.1988 0.3599 0.8486; neighbours 1 P at 1.54 Å, 2 Li at 2.05–2.11 Å, 1 Cr at 2.06 Å
O ×4 at 0.8341 0.9215 0.4241; neighbours 1 P at 1.54 Å, 2 Li at 2.08 Å, 1 Cr at 2.42 Å
O ×4 at 0.8949 0.3338 0.5529; neighbours 1 P at 1.54 Å, 2 Li at 2.04–2.17 Å, 1 Cr at 2.07 Å
O ×4 at 0.7009 0.3314 0.3658; neighbours 1 P at 1.54 Å, 2 Li at 2.03–2.17 Å, 1 Cr at 2.07 Å
O ×4 at 0.6019 0.6154 0.1365; neighbours 1 P at 1.54 Å, 1 Li at 1.94 Å, 1 Cr at 2.03 Å
O ×4 at 0.6180 0.8356 0.4562; neighbours 1 P at 1.54 Å, 1 Li at 1.98 Å, 1 Cr at 2.05 Å
F ×4 at 0.0275 0.9789 0.7303; neighbours 2 Li at 1.94–1.99 Å, 2 Cr at 1.95–2.41 Å
F ×4 at 0.5309 0.9908 0.2251; neighbours 2 Li at 1.86–2.13 Å, 2 Cr at 1.98–2.32 Å
Volume 92.6 Å³ per formula unit, formation energy -540 kcal/mol

Li2CrPO4F
Space group Pbcn (No. 60), 72 atoms in the conventional cell
Cell: a = 5.044 Å, b = 13.177 Å, c = 11.164 Å
Li ×8 at 0.1994 0.2598 0.6777; neighbours 2 F at 1.98–2.28 Å, 4 O at 2.03–2.27 Å
Li ×8 at 0.2116 0.8623 0.9011; neighbours 4 O at 1.96–2.33 Å, 2 F at 2.00–2.23 Å
Cr ×8 at 0.2366 0.0119 0.1686; neighbours 4 O at 2.02–2.39 Å, 2 F at 2.12–2.21 Å
P ×8 at 0.1839 0.3736 0.4125; neighbours 4 O at 1.51–1.56 Å
O ×8 at 0.1243 0.3775 0.0841; neighbours 1 P at 1.56 Å, 1 Cr at 2.13 Å, 2 Li at 2.21–2.27 Å
O ×8 at 0.2222 0.0319 0.8426; neighbours 1 P at 1.55 Å, 2 Cr at 2.03–2.39 Å, 1 Li at 2.33 Å
O ×8 at 0.2137 0.2222 0.8537; neighbours 1 P at 1.51 Å, 3 Li at 1.96–2.17 Å
O ×8 at 0.2055 0.8810 0.5404; neighbours 1 P at 1.54 Å, 1 Cr at 2.02 Å, 2 Li at 2.22–2.26 Å
F ×4 at 0.0000 0.3735 0.7500; neighbours 4 Li at 1.98–2.23 Å, 2 Cr at 2.21 Å
F ×4 at 0.0000 0.8741 0.7500; neighbours 4 Li at 2.00–2.28 Å, 2 Cr at 2.12 Å
Volume 92.7 Å³ per formula unit, formation energy -534 kcal/mol

Li3Cr2P2O8F2
Space group P-1 (No. 2), 17 atoms in the conventional cell
Cell: a = 5.183 Å, b = 5.190 Å, c = 7.370 Å, α = 106.04 °, β = 107.04 °, γ = 97.43 °
Li ×1 at 0.0000 0.5000 0.5000; neighbours 2 F at 1.86 Å, 4 O at 2.07–2.23 Å
Li ×2 at 0.5847 0.2389 0.1495; neighbours 1 F at 1.87 Å, 4 O at 1.92–2.32 Å
Cr ×1 at 0.0000 0.0000 0.5000; neighbours 2 F at 1.91 Å, 4 O at 1.97 Å
Cr ×1 at 0.0000 0.0000 0.0000; neighbours 4 O at 2.03–2.04 Å, 2 F at 2.30 Å
P ×2 at 0.6347 0.3253 0.7614; neighbours 4 O at 1.52–1.55 Å
O ×2 at 0.6493 0.1270 0.8846; neighbours 1 P at 1.54 Å, 2 Li at 2.02 Å, 1 Cr at 2.04 Å
O ×2 at 0.7952 0.2535 0.6169; neighbours 1 P at 1.53 Å, 1 Cr at 1.97 Å, 1 Li at 2.07 Å
O ×2 at 0.3279 0.3092 0.6447; neighbours 1 P at 1.55 Å, 1 Cr at 1.97 Å, 2 Li at 2.23–2.32 Å
O ×2 at 0.7458 0.6217 0.9029; neighbours 1 P at 1.52 Å, 1 Li at 1.92 Å, 1 Cr at 2.03 Å
F ×2 at 0.9126 0.1654 0.2940; neighbours 2 Li at 1.86 Å, 2 Cr at 1.91–2.30 Å
Volume 177.3 Å³ per formula unit, formation energy -1034 kcal/mol

Li2Cr2P2O7F2
Space group Pbcn (No. 60), 60 atoms in the conventional cell
Cell: a = 7.187 Å, b = 10.221 Å, c = 10.252 Å
Li ×8 at 0.2598 0.2876 0.5384; neighbours 2 F at 1.85–2.15 Å, 3 O at 2.05–2.25 Å
Cr ×4 at 0.5000 0.0000 0.5000; neighbours 2 F at 2.00 Å, 4 O at 2.08–2.34 Å
Cr ×4 at 0.5000 0.1958 0.2500; neighbours 4 O at 2.02 Å, 2 F at 2.38 Å
P ×8 at 0.2015 0.0378 0.7593; neighbours 4 O at 1.51–1.60 Å
O ×8 at 0.3224 0.0576 0.1830; neighbours 1 P at 1.52 Å, 2 Cr at 2.02–2.34 Å, 1 Li at 2.25 Å
O ×4 at 0.0000 0.9714 0.7500; neighbours 2 P at 1.60 Å
O ×8 at 0.2572 0.0482 0.9011; neighbours 1 P at 1.51 Å, 1 Cr at 2.08 Å, 1 Li at 2.19 Å
O ×8 at 0.1881 0.1693 0.6923; neighbours 1 P at 1.51 Å, 1 Cr at 2.02 Å, 1 Li at 2.05 Å
F ×8 at 0.4625 0.1928 0.4806; neighbours 2 Li at 1.85–2.15 Å, 2 Cr at 2.00–2.38 Å
Volume 188.3 Å³ per formula unit, formation energy -882 kcal/mol

Li19Cr4P8O35F
Space group P1 (No. 1), 67 atoms in the conventional cell
Cell: a = 6.763 Å, b = 10.384 Å, c = 10.411 Å, α = 82.15 °, β = 71.07 °, γ = 71.09 °
Li: neighbours 3 to 6 O at 1.83–2.38 Å, 0 to 1 F at 2.00–2.17 Å
Cr: neighbours 5 to 6 O at 1.83–2.05 Å, 0 to 1 F at 1.97–1.99 Å
P: neighbours 4 O at 1.51–1.56 Å
O: neighbours 0 to 1 P at 1.51–1.56 Å, 1 to 3 Li at 1.83–2.38 Å, 0 to 2 Cr at 1.83–2.05 Å
F: neighbours 2 Cr at 1.97–1.99 Å, 2 Li at 2.00–2.17 Å
Volume 653.8 Å³ per formula unit, formation energy -4007 kcal/mol

LiCrPO4F
Space group P1 (No. 1), 64 atoms in the conventional cell
Cell: a = 6.010 Å, b = 10.664 Å, c = 10.792 Å, α = 91.13 °, β = 90.20 °, γ = 90.07 °
Li: neighbours 3 to 4 O at 1.80–2.46 Å, 0 to 2 F at 1.88–2.37 Å
Cr: neighbours 2 F at 1.90–1.98 Å, 4 O at 1.90–2.03 Å
P: neighbours 4 O at 1.45–1.63 Å
O: neighbours 1 P at 1.45–1.63 Å, 0 to 2 Cr at 1.90–2.03 Å, 0 to 2 Li at 1.80–2.46 Å
F: neighbours 0 to 1 Li at 1.88–2.37 Å, 2 Cr at 1.90–1.98 Å
Volume 86.4 Å³ per formula unit, formation energy -479 kcal/mol

LiCrVP2O8F2
Space group P-1 (No. 2), 30 atoms in the conventional cell
Cell: a = 5.039 Å, b = 7.187 Å, c = 10.215 Å, α = 103.66 °, β = 97.34 °, γ = 109.23 °
Li ×2 at 0.0594 0.1307 0.3040; neighbours 1 F at 1.90 Å, 4 O at 2.01–2.16 Å
V ×1 at 0.5000 0.5000 0.5000; neighbours 4 O at 1.77–1.96 Å, 2 F at 1.95 Å
V ×1 at 0.0000 0.0000 0.0000; neighbours 4 O at 1.83–1.96 Å, 2 F at 1.89 Å
Cr ×1 at 0.5000 0.0000 0.5000; neighbours 2 F at 1.93 Å, 4 O at 1.94–1.98 Å
Cr ×1 at 0.0000 0.5000 0.0000; neighbours 4 O at 1.93 Å, 2 F at 1.94 Å
P ×2 at 0.5031 0.0662 0.8191; neighbours 4 O at 1.49–1.58 Å
P ×2 at 0.9914 0.5571 0.3152; neighbours 4 O at 1.50–1.57 Å
O ×2 at 0.7186 0.9583 0.8338; neighbours 1 P at 1.54 Å, 1 V at 1.96 Å, 1 Li at 2.02 Å
O ×2 at 0.1874 0.4381 0.3411; neighbours 1 P at 1.54 Å, 1 V at 1.96 Å, 1 Li at 2.01 Å
O ×2 at 0.6359 0.2945 0.8845; neighbours 1 P at 1.49 Å, 1 Cr at 1.94 Å
O ×2 at 0.3430 0.9978 0.6676; neighbours 1 P at 1.53 Å, 1 Cr at 1.98 Å, 1 Li at 2.02 Å
O ×2 at 0.1433 0.7875 0.3852; neighbours 1 P at 1.52 Å, 1 Cr at 1.94 Å
O ×2 at 0.8518 0.4996 0.1655; neighbours 1 P at 1.50 Å, 1 Cr at 1.93 Å
O ×2 at 0.2511 0.9727 0.8896; neighbours 1 P at 1.58 Å, 1 V at 1.83 Å, 1 Li at 2.16 Å
O ×2 at 0.7367 0.4786 0.3877; neighbours 1 P at 1.57 Å, 1 V at 1.77 Å
F ×2 at 0.8602 0.7126 0.9738; neighbours 1 V at 1.89 Å, 1 Cr at 1.94 Å
F ×2 at 0.3461 0.2022 0.4674; neighbours 1 Li at 1.90 Å, 1 Cr at 1.93 Å, 1 V at 1.95 Å
Volume 165.4 Å³ per formula unit, formation energy -904 kcal/mol

Li2CrVP2O8F2
Space group P-1 (No. 2), 48 atoms in the conventional cell
Cell: a = 5.112 Å, b = 7.168 Å, c = 14.645 Å, α = 93.71 °, β = 92.30 °, γ = 108.51 °
Li ×2 at 0.9350 0.0083 0.2061; neighbours 1 F at 1.89 Å, 4 O at 2.01–2.21 Å
Li ×2 at 0.7310 0.6543 0.4591; neighbours 1 F at 1.89 Å, 4 O at 2.00–2.19 Å
Li ×2 at 0.3953 0.3155 0.1270; neighbours 1 F at 1.88 Å, 4 O at 2.02–2.18 Å
V ×1 at 0.0000 0.5000 0.0000; neighbours 4 O at 1.95–1.97 Å, 2 F at 2.00 Å
V ×2 at 0.6682 0.6676 0.6664; neighbours 4 O at 1.92–2.00 Å, 2 F at 1.99 Å
Cr ×1 at 0.0000 0.0000 0.0000; neighbours 2 F at 1.92 Å, 4 O at 1.93–1.99 Å
Cr ×2 at 0.6671 0.1669 0.6668; neighbours 2 F at 1.93 Å, 4 O at 1.94 Å
P ×2 at 0.8914 0.4508 0.2139; neighbours 4 O at 1.51–1.55 Å
P ×2 at 0.7731 0.2144 0.4538; neighbours 4 O at 1.51–1.55 Å
P ×2 at 0.5585 0.1175 0.8804; neighbours 4 O at 1.52–1.55 Å
O ×2 at 0.9892 0.3445 0.7380; neighbours 1 P at 1.51 Å, 1 Cr at 1.94 Å
O ×2 at 0.8655 0.2120 0.5544; neighbours 1 P at 1.53 Å, 1 Cr at 1.96 Å, 1 Li at 2.00 Å
O ×2 at 0.7726 0.0053 0.8877; neighbours 1 P at 1.55 Å, 1 Cr at 1.99 Å, 2 Li at 2.09–2.18 Å
O ×2 at 0.6533 0.0094 0.4058; neighbours 1 P at 1.51 Å, 1 Cr at 1.95 Å
O ×2 at 0.8011 0.4571 0.1133; neighbours 1 P at 1.53 Å, 1 V at 1.97 Å, 1 Li at 2.02 Å
O ×2 at 0.9573 0.6656 0.5865; neighbours 1 P at 1.54 Å, 1 V at 1.92 Å, 1 Li at 2.14 Å
O ×2 at 0.9009 0.6664 0.7791; neighbours 1 P at 1.55 Å, 1 V at 2.00 Å, 2 Li at 2.11–2.21 Å
O ×2 at 0.6213 0.3300 0.2534; neighbours 1 P at 1.54 Å, 1 V at 1.93 Å, 1 Li at 2.12 Å
O ×2 at 0.6763 0.3240 0.9281; neighbours 1 P at 1.52 Å, 1 V at 1.95 Å
O ×2 at 0.5658 0.3319 0.4460; neighbours 1 P at 1.55 Å, 1 V at 2.00 Å, 2 Li at 2.12–2.19 Å
O ×2 at 0.4698 0.1214 0.7794; neighbours 1 P at 1.53 Å, 1 Cr at 1.96 Å, 1 Li at 2.01 Å
O ×2 at 0.7095 0.0033 0.0797; neighbours 1 P at 1.53 Å, 1 Cr at 1.93 Å, 1 Li at 2.13 Å
F ×2 at 0.8477 0.7183 0.9774; neighbours 1 Li at 1.88 Å, 1 Cr at 1.92 Å, 1 V at 2.00 Å
F ×2 at 0.8202 0.9593 0.6892; neighbours 1 Li at 1.89 Å, 1 Cr at 1.93 Å, 1 V at 1.99 Å
F ×2 at 0.5155 0.3756 0.6444; neighbours 1 Li at 1.89 Å, 1 Cr at 1.93 Å, 1 V at 1.99 Å
Volume 168.9 Å³ per formula unit, formation energy -1005 kcal/mol

---

Bond lengths by coordination number

- Cr–F: neighbours 4, average length, median 1.98 Å, average length, middle 80% 1.95–2.01 Å, crystals 8, example HgCr3F6
- Cr–F: neighbours 6, average length, median 1.90 Å, average length, middle 80% 1.82–1.91 Å, crystals 176, example TlNiCrF6

---

Polymorphs of Li2CrPO4F (±7 meV/atom)

A) P-1, 97.0 Å³ per formula unit, relative energy 52 meV/atom
   Li: 1 to 2 F at 1.83–1.91 Å, 2 to 3 O at 1.87–2.05 Å
   Cr: 4 O at 2.03–2.08 Å, 0 to 2 F at 2.32 Å
   P: 4 O at 1.52–1.55 Å
   O: 1 P at 1.52–1.55 Å, 1 to 2 Li at 1.87–2.05 Å, 1 Cr at 2.03–2.08 Å
   F: 3 Li at 1.83–1.91 Å, 1 Cr at 2.32 Å
B) P1, 94.1 Å³ per formula unit, relative energy 36 meV/atom
   Li: 1 to 2 F at 1.83–2.11 Å, 3 to 4 O at 1.90–2.19 Å
   Cr: 4 O at 2.02–2.48 Å, 2 F at 1.99–2.43 Å
   P: 4 O at 1.52–1.55 Å
   O: 1 P at 1.52–1.55 Å, 0 to 2 Li at 1.90–2.19 Å, 1 Cr at 2.02–2.48 Å
   F: 2 to 3 Li at 1.83–2.11 Å, 2 Cr at 1.99–2.43 Å
C) Pbcn, 92.7 Å³ per formula unit, relative energy 48 meV/atom
   Li: 2 F at 1.98–2.28 Å, 4 O at 1.96–2.33 Å
   Cr: 4 O at 2.02–2.39 Å, 2 F at 2.12–2.21 Å
   P: 4 O at 1.51–1.56 Å
   O: 1 P at 1.51–1.56 Å, 0 to 2 Cr at 2.02–2.39 Å, 1 to 3 Li at 1.96–2.33 Å
   F: 4 Li at 1.98–2.28 Å, 2 Cr at 2.12–2.21 Å
D) Pnma, 90.8 Å³ per formula unit, relative energy 0 meV/atom
   Li: 1 to 2 F at 1.84–2.32 Å, 4 O at 1.98–2.36 Å
   Cr: 4 O at 2.02–2.10 Å, 2 F at 2.32–2.34 Å
   P: 4 O at 1.51–1.57 Å
   O: 1 P at 1.51–1.57 Å, 0 to 2 Cr at 2.02–2.10 Å, 1 to 3 Li at 1.98–2.36 Å
   F: 3 to 4 Li at 1.84–2.32 Å, 2 Cr at 2.32–2.34 Å
E) P2_1/c, 92.6 Å³ per formula unit, relative energy 19 meV/atom
   Li: 1 F at 1.86–2.13 Å, 3 to 4 O at 1.94–2.37 Å
   Cr: 2 F at 1.95–2.41 Å, 3 to 4 O at 1.99–2.42 Å
   P: 4 O at 1.53–1.54 Å
   O: 1 P at 1.53–1.54 Å, 1 to 2 Li at 1.94–2.37 Å, 0 to 1 Cr at 1.99–2.42 Å
   F: 2 Li at 1.86–2.13 Å, 2 Cr at 1.95–2.41 Å